# Crystal structures (calculated, ±0.03 eV per atom)

LiVSiO4
Space group Pc (No. 7), 28 atoms in the conventional cell
Cell: a = 7.870 Å, b = 5.515 Å, c = 7.806 Å, β = 112.96 °
Li ×2 at 0.0259 0.6667 0.9239; neighbours 4 O at 1.86–2.00 Å
Li ×2 at 0.4768 0.1595 0.6635; neighbours 5 O at 1.95–2.39 Å
V ×2 at 0.1693 0.8327 0.3529; neighbours 5 O at 1.88–2.20 Å
V ×2 at 0.5924 0.6583 0.5558; neighbours 5 O at 1.86–2.29 Å
Si ×2 at 0.7553 0.8449 0.9746; neighbours 4 O at 1.62 Å
Si ×2 at 0.2665 0.6646 0.7097; neighbours 4 O at 1.62–1.65 Å
O ×2 at 0.0867 0.3501 0.0126; neighbours 1 Si at 1.64 Å, 1 Li at 1.87 Å, 1 V at 1.90 Å
O ×2 at 0.6585 0.1096 0.9197; neighbours 1 Si at 1.62 Å, 1 V at 1.86 Å, 1 Li at 1.97 Å
O ×2 at 0.2263 0.8207 0.8659; neighbours 1 Si at 1.62 Å, 1 V at 1.96 Å, 2 Li at 1.99–2.39 Å
O ×2 at 0.3370 0.3899 0.7869; neighbours 1 Si at 1.64 Å, 2 V at 2.01–2.29 Å, 1 Li at 2.14 Å
O ×2 at 0.7757 0.7281 0.7926; neighbours 1 Si at 1.62 Å, 1 Li at 1.86 Å, 1 V at 1.89 Å
O ×2 at 0.4010 0.8068 0.6252; neighbours 1 Si at 1.65 Å, 2 V at 1.97–2.20 Å, 1 Li at 2.02 Å
O ×2 at 0.6204 0.3187 0.5420; neighbours 1 Si at 1.63 Å, 1 V at 1.89 Å, 1 Li at 1.95 Å
O ×2 at 0.9694 0.1631 0.6211; neighbours 1 Si at 1.63 Å, 1 V at 1.88 Å, 1 Li at 2.00 Å
Volume 78.0 Å³ per formula unit, formation energy -18.98 eV per formula unit

LiVSiO4
Space group Pnma (No. 62), 28 atoms in the conventional cell
Cell: a = 9.267 Å, b = 5.465 Å, c = 4.761 Å
Li ×4 at 0.6094 0.7500 0.4426; neighbours 4 O at 1.79–1.95 Å
V ×4 at 0.2228 0.2500 0.0195; neighbours 6 O at 1.98–2.05 Å
Si ×4 at 0.0000 0.0000 0.5000; neighbours 6 O at 1.76–1.85 Å
O ×4 at 0.4311 0.7500 0.2260; neighbours 2 Si at 1.85 Å, 1 Li at 1.95 Å, 1 V at 2.00 Å
O ×4 at 0.9248 0.2500 0.3133; neighbours 2 Si at 1.77 Å, 1 Li at 1.79 Å, 1 V at 2.03 Å
O ×8 at 0.6596 0.0043 0.2003; neighbours 1 Si at 1.76 Å, 1 Li at 1.87 Å, 2 V at 1.98–2.05 Å
Volume 60.3 Å³ per formula unit, formation energy -19.20 eV per formula unit

Li2VSi6O15
Space group P-1 (No. 2), 24 atoms in the conventional cell
Cell: a = 6.902 Å, b = 7.016 Å, c = 7.266 Å, α = 90.91 °, β = 114.21 °, γ = 113.56 °
Li ×2 at 0.7713 0.2187 0.0936; neighbours 4 O at 1.91–2.31 Å
V ×1 at 0.0000 0.0000 0.0000; neighbours 6 O at 1.81–2.01 Å
Si ×2 at 0.8888 0.1944 0.5949; neighbours 4 O at 1.60–1.62 Å
Si ×2 at 0.3304 0.1581 0.7706; neighbours 4 O at 1.59–1.64 Å
Si ×2 at 0.7147 0.4972 0.7026; neighbours 4 O at 1.58–1.66 Å
O ×1 at 0.5000 0.5000 0.5000; neighbours 2 Si at 1.61 Å
O ×2 at 0.8389 0.0494 0.7532; neighbours 1 Si at 1.60 Å, 1 V at 1.81 Å
O ×2 at 0.2817 0.9363 0.6422; neighbours 2 Si at 1.62–1.64 Å, 1 Li at 2.31 Å
O ×2 at 0.2990 0.0951 0.9694; neighbours 1 Si at 1.59 Å, 1 V at 2.01 Å, 1 Li at 2.06 Å
O ×2 at 0.8567 0.4043 0.6253; neighbours 2 Si at 1.60–1.63 Å
O ×2 at 0.6016 0.3306 0.8312; neighbours 2 Si at 1.63–1.66 Å, 1 Li at 2.14 Å
O ×2 at 0.1579 0.2577 0.6341; neighbours 2 Si at 1.61 Å
O ×2 at 0.0865 0.2839 0.1413; neighbours 1 Si at 1.58 Å, 1 Li at 1.91 Å, 1 V at 1.96 Å
Volume 287.3 Å³ per formula unit, formation energy -70.67 eV per formula unit

Li2VSiO4
Space group Pmn2_1 (No. 31), 16 atoms in the conventional cell
Cell: a = 6.710 Å, b = 5.106 Å, c = 4.648 Å
Li ×4 at 0.7495 0.3232 0.9832; neighbours 4 O at 1.90–1.94 Å
V ×2 at 0.5000 0.7947 0.9606; neighbours 5 O at 2.07–2.50 Å
Si ×2 at 0.5000 0.1733 0.5042; neighbours 4 O at 1.62–1.65 Å
O ×2 at 0.5000 0.1894 0.8558; neighbours 1 Si at 1.64 Å, 2 Li at 1.90 Å, 1 V at 2.07 Å
O ×2 at 0.5000 0.8577 0.4272; neighbours 1 Si at 1.65 Å, 2 Li at 1.94 Å, 2 V at 2.19–2.50 Å
O ×4 at 0.7963 0.6885 0.8929; neighbours 1 Si at 1.62 Å, 2 Li at 1.93 Å, 1 V at 2.09 Å
Volume 79.6 Å³ per formula unit, formation energy -20.65 eV per formula unit

---

# Crystal structures (±0.7 kcal/mol per atom)

LiVSi3O8
Space group P2_1/c (No. 14), 52 atoms in the conventional cell
Cell: a = 7.020 Å, b = 12.590 Å, c = 7.503 Å, β = 118.48 °
Li ×4 at 0.6118 0.1838 0.4413; neighbours 4 O at 1.94–2.18 Å
V ×4 at 0.5959 0.0295 0.7342; neighbours 6 O at 1.95–2.17 Å
Si ×4 at 0.8282 0.8420 0.5503; neighbours 4 O at 1.59–1.63 Å
Si ×4 at 0.2765 0.9074 0.8798; neighbours 4 O at 1.59–1.67 Å
Si ×4 at 0.0816 0.1207 0.8176; neighbours 4 O at 1.60–1.64 Å
O ×4 at 0.6170 0.4261 0.7629; neighbours 1 Si at 1.59 Å, 1 Li at 1.94 Å, 1 V at 1.99 Å
O ×4 at 0.8753 0.6169 0.8742; neighbours 2 Si at 1.59 Å
O ×4 at 0.7870 0.7155 0.5257; neighbours 2 Si at 1.61 Å
O ×4 at 0.5738 0.3551 0.4009; neighbours 1 Si at 1.61 Å, 1 V at 1.97 Å, 1 Li at 2.18 Å
O ×4 at 0.3740 0.0926 0.4540; neighbours 1 Si at 1.63 Å, 1 Li at 2.07 Å, 2 V at 2.09–2.17 Å
O ×4 at 0.0453 0.8483 0.7660; neighbours 2 Si at 1.61 Å
O ×4 at 0.8249 0.1121 0.7246; neighbours 1 Si at 1.60 Å, 1 V at 1.95 Å, 1 Li at 2.13 Å
O ×4 at 0.7896 0.5180 0.5408; neighbours 2 Si at 1.64–1.67 Å, 1 V at 2.12 Å
Volume 145.7 Å³ per formula unit, formation energy -874 kcal/mol

Li2VSi3O9
Space group P2_12_12_1 (No. 19), 60 atoms in the conventional cell
Cell: a = 7.739 Å, b = 9.182 Å, c = 10.615 Å
Li ×4 at 0.4486 0.3936 0.0238; neighbours 3 O at 1.94–2.08 Å
Li ×4 at 0.5894 0.3050 0.5406; neighbours 3 O at 1.88–2.08 Å
V ×4 at 0.7316 0.0747 0.2963; neighbours 6 O at 1.81–2.03 Å
Si ×4 at 0.5302 0.6638 0.7274; neighbours 4 O at 1.59–1.66 Å
Si ×4 at 0.6115 0.3977 0.3017; neighbours 4 O at 1.60–1.66 Å
Si ×4 at 0.5850 0.0908 0.0264; neighbours 4 O at 1.59–1.65 Å
O ×4 at 0.4919 0.7072 0.5780; neighbours 2 Si at 1.65 Å, 1 Li at 2.08 Å
O ×4 at 0.5829 0.4940 0.4328; neighbours 2 Si at 1.63–1.66 Å, 1 Li at 2.08 Å
O ×4 at 0.5505 0.8042 0.8144; neighbours 1 Si at 1.59 Å, 1 Li at 1.88 Å, 1 V at 2.03 Å
O ×4 at 0.5326 0.9446 0.2990; neighbours 1 Si at 1.60 Å, 1 Li at 1.94 Å, 1 V at 1.95 Å
O ×4 at 0.6106 0.2379 0.3686; neighbours 1 Si at 1.63 Å, 1 V at 1.93 Å, 1 Li at 1.93 Å
O ×4 at 0.6334 0.0648 0.7277; neighbours 1 Si at 1.63 Å, 1 V at 1.81 Å
O ×4 at 0.6683 0.1739 0.1428; neighbours 1 Si at 1.59 Å, 1 V at 1.93 Å
O ×4 at 0.7350 0.9950 0.9642; neighbours 1 Si at 1.60 Å, 1 V at 1.91 Å, 1 Li at 1.95 Å
O ×4 at 0.7008 0.5620 0.7421; neighbours 2 Si at 1.62 Å
Volume 188.6 Å³ per formula unit, formation energy -970 kcal/mol

Li2VSi4O11
Space group C2/c (No. 15), 72 atoms in the conventional cell
Cell: a = 10.542 Å, b = 9.556 Å, c = 8.021 Å, β = 101.29 °
Li ×4 at 0.0000 0.9270 0.7500; neighbours 3 O at 1.94 Å
Li ×4 at 0.0000 0.6560 0.7500; neighbours 4 O at 1.98–2.11 Å
V ×4 at 0.2500 0.7500 0.0000; neighbours 6 O at 1.79–2.02 Å
Si ×8 at 0.2075 0.4367 0.8443; neighbours 4 O at 1.59–1.63 Å
Si ×8 at 0.0449 0.2002 0.9398; neighbours 4 O at 1.60–1.64 Å
O ×8 at 0.3433 0.4043 0.9704; neighbours 2 Si at 1.60 Å
O ×8 at 0.2164 0.3626 0.6647; neighbours 1 Si at 1.62 Å, 1 V at 1.79 Å
O ×8 at 0.1832 0.6008 0.8274; neighbours 1 Si at 1.59 Å, 1 Li at 1.98 Å, 1 V at 2.02 Å
O ×8 at 0.0931 0.3581 0.9192; neighbours 2 Si at 1.61–1.63 Å
O ×8 at 0.0615 0.8054 0.9429; neighbours 1 Si at 1.60 Å, 2 Li at 1.94–2.11 Å, 1 V at 2.02 Å
O ×4 at 0.0000 0.1312 0.7500; neighbours 2 Si at 1.64 Å, 1 Li at 1.95 Å
Volume 198.1 Å³ per formula unit, formation energy -1207 kcal/mol